Relaxed crystal structures (calculated, machine-learned potential, ±5 kJ/mol per atom)

Mn3PtN
Space group Pm-3m (No. 221), 5 atoms in the conventional cell
Cell: a = 3.959 Å
Mn ×3 at 0.5000 0.0000 0.0000
Pt ×1 at 0.5000 0.5000 0.5000
N ×1 at 0.0000 0.0000 0.0000
Volume 62.1 Å³ per formula unit, formation energy -240 kJ/mol
Same arrangement of atoms: Pr3AlN, Sc3SnC, Sc3InC, Fe3SnC

NaMnFeP2O8
Space group P-1 (No. 2), 78 atoms in the conventional cell
Cell: a = 9.194 Å, b = 9.215 Å, c = 11.924 Å, α = 68.87 °, β = 68.50 °, γ = 85.64 °
Na ×2 at 0.8799 0.8525 0.6379
Na ×1 at 0.5000 0.5000 0.5000
Na ×2 at 0.7513 0.7462 0.2567
Na ×1 at 0.0000 0.0000 0.0000
Mn ×2 at 0.2230 0.9167 0.6533
Mn ×2 at 0.6012 0.1371 0.6259
Mn ×2 at 0.1121 0.6401 0.1261
Fe ×2 at 0.1615 0.4751 0.4032
Fe ×2 at 0.7184 0.4100 0.1536
Fe ×2 at 0.6607 0.9635 0.9043
P ×2 at 0.9510 0.1748 0.6708
P ×2 at 0.1610 0.5875 0.6246
P ×2 at 0.4199 0.2098 0.4193
P ×2 at 0.4594 0.6740 0.1788
P ×2 at 0.6626 0.0912 0.1183
P ×2 at 0.9243 0.7036 0.9290
O ×2 at 0.7777 0.1110 0.7217
O ×2 at 0.0510 0.0658 0.6072
O ×2 at 0.9724 0.3413 0.5650
O ×2 at 0.9799 0.5531 0.6876
O ×2 at 0.3639 0.0399 0.4561
O ×2 at 0.2312 0.5124 0.7288
O ×2 at 0.4363 0.2374 0.5324
O ×2 at 0.5104 0.3081 0.7093
O ×2 at 0.2967 0.3124 0.3748
O ×2 at 0.2359 0.5045 0.5275
O ×2 at 0.1985 0.7634 0.5571
O ×2 at 0.5807 0.2422 0.3086
O ×2 at 0.2854 0.6166 0.2237
O ×2 at 0.5661 0.5596 0.1286
O ×2 at 0.4867 0.8361 0.0689
O ×2 at 0.4832 0.0547 0.1810
O ×2 at 0.8608 0.5330 0.9737
O ×2 at 0.7324 0.0066 0.2197
O ×2 at 0.9379 0.7390 0.0400
O ×2 at 0.0085 0.8090 0.2218
O ×2 at 0.8152 0.8138 0.8697
O ×2 at 0.7406 0.0279 0.0084
O ×2 at 0.7020 0.2689 0.0591
O ×2 at 0.0869 0.7246 0.8216
Volume 145.8 Å³ per formula unit, formation energy -3040 kJ/mol

ZrPdSn
Space group F-43m (No. 216), 12 atoms in the conventional cell
Cell: a = 6.299 Å
Zr ×4 at 0.5000 0.0000 0.0000
Sn ×4 at 0.0000 0.5000 0.5000
Pd ×4 at 0.2500 0.7500 0.7500
Volume 62.5 Å³ per formula unit, formation energy -255 kJ/mol
Same arrangement of atoms: TiPdSn, MnNiGe, TiPdSi, NaZnAs